# Crystal structure (computed, machine-learned potential, ±0.05 eV/atom)

### YbDyRh2
Space group Fm-3m (No. 225), 16 atoms in the conventional cell
Cell: a = 6.721 Å
Yb ×4 at 0.5000 0.5000 0.5000; neighbours 8 Rh at 2.91 Å, 6 Dy at 3.36 Å
Dy ×4 at 0.0000 0.0000 0.0000; neighbours 8 Rh at 2.91 Å, 6 Yb at 3.36 Å, 12 Dy at 4.75 Å
Rh ×8 at 0.7500 0.7500 0.7500; neighbours 4 Yb at 2.91 Å, 4 Dy at 2.91 Å, 6 Rh at 3.36 Å
Volume 75.9 Å³ per formula unit, formation energy -0.738 eV/atom
Same arrangement of atoms: PaTc2Si, PaMn2Al, PrPd2In, LuRh2Sn